Relaxed crystal structure (computed, ±0.03 eV/atom)

Li7Co3Mn2O12
Space group Pm (No. 6), 24 atoms in the conventional cell
Cell: a = 7.971 Å, b = 2.821 Å, c = 9.461 Å, β = 114.04 °
Li ×1; neighbours 6 O at 1.87–2.24 Å
Li ×1; neighbours 6 O at 2.02–2.26 Å
Li ×1; neighbours 6 O at 2.01–2.16 Å
Li ×1; neighbours 6 O at 1.91–2.22 Å
Li ×1; neighbours 6 O at 1.89–2.26 Å
Li ×1; neighbours 6 O at 1.93–2.20 Å
Li ×1; neighbours 6 O at 1.97–2.14 Å
Mn ×1; neighbours 6 O at 1.77–2.01 Å
Mn ×1; neighbours 6 O at 1.88–1.92 Å
Co ×1; neighbours 6 O at 1.88–1.94 Å
Co ×1; neighbours 6 O at 1.85–2.03 Å
Co ×1; neighbours 6 O at 1.90–1.92 Å
O ×1; neighbours 1 Mn at 1.77 Å, 5 Li at 1.91–2.14 Å
O ×1; neighbours 3 Co at 1.88–1.91 Å, 3 Li at 2.01–2.26 Å
O ×1; neighbours 2 Mn at 1.90 Å, 1 Co at 2.03 Å, 3 Li at 2.20–2.24 Å
O ×1; neighbours 1 Mn at 1.91 Å, 2 Co at 1.93 Å, 3 Li at 2.11–2.20 Å
O ×1; neighbours 2 Co at 1.89 Å, 4 Li at 1.93–2.02 Å
O ×1; neighbours 1 Co at 1.92 Å, 2 Mn at 1.95 Å, 3 Li at 2.12–2.13 Å
O ×1; neighbours 2 Mn at 1.92 Å, 1 Co at 1.94 Å, 3 Li at 2.16–2.22 Å
O ×1; neighbours 1 Co at 1.85 Å, 5 Li at 1.87–1.97 Å
O ×1; neighbours 2 Co at 1.91 Å, 1 Mn at 2.01 Å, 3 Li at 2.05–2.20 Å
O ×1; neighbours 2 Mn at 1.89 Å, 4 Li at 2.01–2.10 Å
O ×1; neighbours 3 Co at 1.90 Å, 3 Li at 2.04–2.26 Å
O ×1; neighbours 1 Mn at 1.88 Å, 2 Co at 1.98 Å, 3 Li at 2.06–2.11 Å
Volume 194.3 Å³ per formula unit, formation energy -1.927 eV/atom

---

Relaxed crystal structures (±0.7 kcal/mol per atom)

### Li9Co5Mn2O16
Space group P2 (No. 3), 32 atoms in the conventional cell
Cell: a = 4.856 Å, b = 5.616 Å, c = 9.469 Å, β = 99.78 °
Li ×2 at 0.7455 0.0026 0.2476; neighbours 6 O at 2.00–2.12 Å
Li ×2 at 0.7480 0.2577 0.7500; neighbours 6 O at 2.05–2.11 Å
Li ×2 at 0.7411 0.4974 0.2527; neighbours 6 O at 1.99–2.13 Å
Li ×2 at 0.2540 0.7436 0.2478; neighbours 6 O at 2.04–2.10 Å
Li ×1 at 0.5000 0.4979 0.5000; neighbours 6 O at 1.99–2.03 Å
Mn ×1 at 0.5000 0.0056 0.5000; neighbours 6 O at 1.87–1.92 Å
Mn ×1 at 0.0000 0.7393 0.5000; neighbours 6 O at 1.85–1.97 Å
Co ×1 at 0.5000 0.2501 0.0000; neighbours 6 O at 1.91 Å
Co ×1 at 0.5000 0.7505 0.0000; neighbours 6 O at 1.91 Å
Co ×1 at 0.0000 0.5004 0.0000; neighbours 6 O at 1.91 Å
Co ×1 at 0.0000 0.0003 0.0000; neighbours 6 O at 1.91 Å
Co ×1 at 0.0000 0.2518 0.5000; neighbours 6 O at 1.90–1.95 Å
O ×2 at 0.6385 0.7638 0.3870; neighbours 2 Mn at 1.90–1.92 Å, 4 Li at 2.01–2.10 Å
O ×2 at 0.6307 0.0002 0.8913; neighbours 3 Co at 1.91 Å, 3 Li at 2.06–2.11 Å
O ×2 at 0.6330 0.2370 0.3861; neighbours 1 Mn at 1.87 Å, 1 Co at 1.92 Å, 4 Li at 1.99–2.07 Å
O ×2 at 0.1340 0.9987 0.3885; neighbours 2 Mn at 1.91–1.97 Å, 1 Co at 1.95 Å, 3 Li at 2.10–2.12 Å
O ×2 at 0.1303 0.2504 0.8911; neighbours 3 Co at 1.91 Å, 3 Li at 2.07–2.11 Å
O ×2 at 0.1062 0.5027 0.3851; neighbours 1 Mn at 1.85 Å, 1 Co at 1.90 Å, 4 Li at 1.99–2.09 Å
O ×2 at 0.6305 0.5003 0.8904; neighbours 3 Co at 1.91 Å, 3 Li at 2.04–2.06 Å
O ×2 at 0.1302 0.7505 0.8913; neighbours 3 Co at 1.91 Å, 3 Li at 2.09–2.13 Å
Volume 254.5 Å³ per formula unit, formation energy -1418 kcal/mol

### Li9Co5Mn2O16
Space group P1 (No. 1), 32 atoms in the conventional cell
Cell: a = 4.868 Å, b = 6.328 Å, c = 8.526 Å, α = 97.40 °, β = 95.25 °, γ = 96.85 °
Li ×1 at 0.2324 0.6689 0.7853; neighbours 6 O at 1.94–2.31 Å
Li ×1 at 0.2419 0.9278 0.5577; neighbours 6 O at 2.00–2.19 Å
Li ×1 at 0.7405 0.5509 0.9261; neighbours 6 O at 1.92–2.22 Å
Li ×1 at 0.7508 0.7930 0.6667; neighbours 6 O at 1.92–2.29 Å
Li ×1 at 0.2494 0.4389 0.0658; neighbours 6 O at 1.96–2.12 Å
Li ×1 at 0.2479 0.2119 0.3357; neighbours 6 O at 1.91–2.29 Å
Li ×1 at 0.7673 0.0785 0.4515; neighbours 6 O at 1.99–2.26 Å
Li ×1 at 0.7676 0.3301 0.2131; neighbours 6 O at 1.94–2.30 Å
Li ×1 at 0.0001 0.5006 0.5011; neighbours 6 O at 2.02–2.05 Å
Mn ×1 at 0.9996 0.0017 0.9966; neighbours 6 O at 1.88–1.94 Å
Mn ×1 at 0.4996 0.8739 0.1295; neighbours 6 O at 1.87–1.95 Å
Co ×1 at 0.0007 0.2506 0.7477; neighbours 6 O at 1.87–1.97 Å
Co ×1 at 0.9992 0.7498 0.2519; neighbours 6 O at 1.86–1.98 Å
Co ×1 at 0.5006 0.1237 0.8733; neighbours 6 O at 1.88–1.95 Å
Co ×1 at 0.5009 0.3755 0.6239; neighbours 6 O at 1.90–1.95 Å
Co ×1 at 0.4996 0.6239 0.3769; neighbours 6 O at 1.88–1.98 Å
O ×1 at 0.1333 0.9817 0.7961; neighbours 1 Mn at 1.88 Å, 2 Co at 1.92–1.97 Å, 3 Li at 2.09–2.21 Å
O ×1 at 0.1395 0.2229 0.5497; neighbours 2 Co at 1.87–1.91 Å, 4 Li at 1.94–2.04 Å
O ×1 at 0.6367 0.8600 0.9213; neighbours 2 Mn at 1.90–1.95 Å, 1 Co at 1.94 Å, 3 Li at 2.08–2.31 Å
O ×1 at 0.6348 0.1123 0.6728; neighbours 3 Co at 1.88–1.94 Å, 3 Li at 2.04–2.19 Å
O ×1 at 0.1377 0.7405 0.0400; neighbours 2 Mn at 1.91–1.92 Å, 1 Co at 1.98 Å, 3 Li at 2.08–2.26 Å
O ×1 at 0.1367 0.4923 0.2804; neighbours 2 Co at 1.87–1.92 Å, 4 Li at 1.96–2.05 Å
O ×1 at 0.6102 0.3577 0.4150; neighbours 2 Co at 1.89 Å, 4 Li at 1.91–2.05 Å
O ×1 at 0.6320 0.6153 0.1638; neighbours 1 Mn at 1.88 Å, 2 Co at 1.93–1.98 Å, 3 Li at 2.07–2.14 Å
O ×1 at 0.3682 0.3823 0.8339; neighbours 3 Co at 1.89–1.95 Å, 3 Li at 2.03–2.11 Å
O ×1 at 0.3905 0.6437 0.5837; neighbours 2 Co at 1.88–1.90 Å, 4 Li at 1.92–2.05 Å
O ×1 at 0.8669 0.2591 0.9595; neighbours 1 Mn at 1.88 Å, 2 Co at 1.92–1.97 Å, 3 Li at 2.06–2.26 Å
O ×1 at 0.8643 0.5095 0.7183; neighbours 2 Co at 1.88–1.92 Å, 4 Li at 1.92–2.03 Å
O ×1 at 0.3631 0.1358 0.0819; neighbours 2 Mn at 1.90–1.93 Å, 1 Co at 1.95 Å, 3 Li at 2.08–2.30 Å
O ×1 at 0.3649 0.8910 0.3282; neighbours 1 Mn at 1.87 Å, 2 Co at 1.91–1.96 Å, 3 Li at 2.09–2.26 Å
O ×1 at 0.8601 0.7772 0.4488; neighbours 2 Co at 1.86–1.91 Å, 4 Li at 1.97–2.06 Å
O ×1 at 0.8630 0.0190 0.2035; neighbours 2 Mn at 1.91–1.94 Å, 1 Co at 1.98 Å, 3 Li at 2.07–2.23 Å
Volume 257.1 Å³ per formula unit, formation energy -1384 kcal/mol